## Relaxed crystal structures (computed, ±0.03 eV/atom)

### MgMo2WTe2S4
Space group P1 (No. 1), 10 atoms in the conventional cell
Cell: a = 3.274 Å, b = 3.274 Å, c = 32.255 Å, α = 87.80 °, β = 87.76 °, γ = 60.00 °
Mg ×1 at 0.0794 0.0912 0.4571; neighbours 2 S at 2.66–2.74 Å
Te ×1 at 0.5179 0.5203 0.0635; neighbours 3 Mo at 2.67 Å, 6 Te at 3.27 Å
Te ×1 at 0.4872 0.4913 0.1811; neighbours 3 Mo at 2.68 Å, 6 Te at 3.27 Å
Mo ×1 at 0.1692 0.1725 0.1222; neighbours 6 Te at 2.67 Å, 6 Mo at 3.27 Å
Mo ×1 at 0.4469 0.4557 0.3272; neighbours 6 S at 2.42 Å
W ×1 at 0.7136 0.7234 0.5896; neighbours 6 S at 2.43 Å
S ×1 at 0.1013 0.1107 0.3745; neighbours 3 Mo at 2.43 Å, 1 Mg at 2.66 Å
S ×1 at 0.0593 0.0685 0.5421; neighbours 3 W at 2.43 Å, 1 Mg at 2.74 Å
S ×1 at 0.0346 0.0451 0.6368; neighbours 3 W at 2.43 Å
S ×1 at 0.1259 0.1340 0.2801; neighbours 3 Mo at 2.42 Å
Volume 299.1 Å³ per formula unit, formation energy -0.560 eV/atom

---

### Tl2Mg2Be3F12
Space group P2_13 (No. 198), 76 atoms in the conventional cell
Cell: a = 9.915 Å
Mg ×4 at 0.3350 0.3350 0.3350; neighbours 6 F at 1.96–1.98 Å
Mg ×4 at 0.6038 0.6038 0.6038; neighbours 6 F at 1.97 Å
Be ×12 at 0.0210 0.2077 0.3752; neighbours 4 F at 1.53–1.55 Å
Tl ×4 at 0.0452 0.0452 0.0452; neighbours 3 F at 2.83 Å
Tl ×4 at 0.8179 0.8179 0.8179; neighbours 6 F at 2.89–2.96 Å
F ×12 at 0.0138 0.0597 0.3282; neighbours 1 Be at 1.54 Å, 1 Mg at 1.97 Å, 1 Tl at 2.83 Å
F ×12 at 0.2723 0.4941 0.4384; neighbours 1 Be at 1.55 Å, 1 Mg at 1.98 Å
F ×12 at 0.0476 0.7978 0.2326; neighbours 1 Be at 1.55 Å, 1 Mg at 1.97 Å, 1 Tl at 2.96 Å
F ×12 at 0.1673 0.2515 0.3990; neighbours 1 Be at 1.53 Å, 1 Mg at 1.96 Å, 1 Tl at 2.89 Å
Volume 243.7 Å³ per formula unit, formation energy -3.328 eV/atom

---

### LiZn2V3O8
Space group P1 (No. 1), 28 atoms in the conventional cell
Cell: a = 5.866 Å, b = 5.874 Å, c = 8.263 Å, α = 90.26 °, β = 90.20 °, γ = 90.58 °
Li ×1 at 0.9936 0.7497 0.6218; neighbours 6 O at 2.03–2.13 Å
Li ×1 at 0.4971 0.2574 0.1310; neighbours 6 O at 2.02–2.13 Å
V ×1 at 0.4971 0.7498 0.1299; neighbours 6 O at 1.93–2.05 Å, 1 V at 2.84 Å
V ×1 at 0.7397 0.5004 0.8783; neighbours 6 O at 1.85–2.03 Å
V ×1 at 0.2449 0.5002 0.8766; neighbours 6 O at 1.93–2.05 Å
V ×1 at 0.9985 0.2578 0.6262; neighbours 6 O at 1.83–2.03 Å
V ×1 at 0.2503 0.9967 0.3786; neighbours 6 O at 1.86–2.01 Å
V ×1 at 0.7502 0.9987 0.3663; neighbours 6 O at 1.81–2.00 Å, 1 V at 2.84 Å
Zn ×1 at 0.5042 0.4888 0.5020; neighbours 4 O at 1.93–1.97 Å
Zn ×1 at 0.0055 0.9897 0.0007; neighbours 4 O at 1.95–1.97 Å
Zn ×1 at 0.5077 0.0046 0.7422; neighbours 4 O at 1.96 Å
Zn ×1 at 0.0013 0.5049 0.2467; neighbours 4 O at 1.94–1.98 Å
O ×1 at 0.0023 0.2299 0.3835; neighbours 1 Zn at 1.98 Å, 3 V at 2.00 Å
O ×1 at 0.5052 0.7368 0.8818; neighbours 1 Zn at 1.96 Å, 3 V at 1.96–2.05 Å
O ×1 at 0.4993 0.7724 0.3773; neighbours 1 Zn at 1.96 Å, 3 V at 1.98–2.05 Å
O ×1 at 0.9863 0.2623 0.8647; neighbours 1 Zn at 1.97 Å, 3 V at 1.97–2.05 Å
O ×1 at 0.2363 0.0112 0.6032; neighbours 2 V at 1.86–2.03 Å, 1 Zn at 1.96 Å, 1 Li at 2.09 Å
O ×1 at 0.7314 0.5195 0.1100; neighbours 2 V at 1.92–1.94 Å, 1 Zn at 1.94 Å, 1 Li at 2.06 Å
O ×1 at 0.2652 0.9914 0.1493; neighbours 2 V at 1.90–1.98 Å, 1 Zn at 1.95 Å, 1 Li at 2.07 Å
O ×1 at 0.7691 0.4847 0.6415; neighbours 2 V at 1.91–1.97 Å, 1 Zn at 1.93 Å, 1 Li at 2.04 Å
O ×1 at 0.5034 0.2139 0.3741; neighbours 1 Zn at 1.93 Å, 2 V at 1.93–1.95 Å, 1 Li at 2.03 Å
O ×1 at 0.9907 0.7128 0.8704; neighbours 2 V at 1.92–1.96 Å, 1 Zn at 1.95 Å, 1 Li at 2.07 Å
O ×1 at 0.7402 0.9954 0.1468; neighbours 2 V at 1.81–2.02 Å, 1 Zn at 1.97 Å, 1 Li at 2.11 Å
O ×1 at 0.2258 0.4734 0.6334; neighbours 2 V at 1.83–2.02 Å, 1 Zn at 1.97 Å, 1 Li at 2.13 Å
O ×1 at 0.7785 0.0200 0.6036; neighbours 2 V at 1.90–1.97 Å, 1 Zn at 1.96 Å, 1 Li at 2.04 Å
O ×1 at 0.2696 0.5120 0.1094; neighbours 2 V at 1.93 Å, 1 Zn at 1.94 Å, 1 Li at 2.02 Å
O ×1 at 0.9978 0.7820 0.3768; neighbours 2 V at 1.94 Å, 1 Zn at 1.95 Å, 1 Li at 2.03 Å
O ×1 at 0.5087 0.2838 0.8738; neighbours 2 V at 1.85–2.01 Å, 1 Zn at 1.96 Å, 1 Li at 2.13 Å
Volume 142.4 Å³ per formula unit, formation energy -2.333 eV/atom